## Crystal structures (computed, machine-learned potential, ±0.03 eV/atom)

CrWO6
Space group P1 (No. 1), 16 atoms in the conventional cell
Cell: a = 5.079 Å, b = 5.245 Å, c = 7.246 Å, α = 90.57 °, β = 90.26 °, γ = 90.40 °
Cr ×1 at 0.5614 0.9749 0.9920; neighbours 6 O at 1.65–2.08 Å
Cr ×1 at 0.9848 0.5582 0.4818; neighbours 6 O at 1.64–2.10 Å
W ×1 at 0.4919 0.0552 0.4810; neighbours 6 O at 1.75–2.18 Å
W ×1 at 0.0424 0.4938 0.9706; neighbours 6 O at 1.75–2.15 Å
O ×1 at 0.6938 0.6910 0.4640; neighbours 1 Cr at 1.64 Å, 1 W at 2.18 Å
O ×1 at 0.7872 0.1869 0.0550; neighbours 1 Cr at 1.65 Å, 1 W at 2.15 Å
O ×1 at 0.2925 0.3099 0.5473; neighbours 1 W at 1.75 Å, 1 Cr at 2.10 Å
O ×1 at 0.2090 0.7879 0.9569; neighbours 1 W at 1.76 Å, 1 Cr at 2.05 Å
O ×1 at 0.1753 0.7941 0.5543; neighbours 1 Cr at 1.65 Å, 1 W at 2.18 Å
O ×1 at 0.3014 0.2769 0.9652; neighbours 1 W at 1.75 Å, 1 Cr at 2.08 Å
O ×1 at 0.8011 0.2021 0.4558; neighbours 1 W at 1.76 Å, 1 Cr at 2.09 Å
O ×1 at 0.6963 0.7016 0.0512; neighbours 1 Cr at 1.65 Å, 1 W at 2.15 Å
O ×1 at 0.0746 0.5228 0.2649; neighbours 1 Cr at 1.65 Å, 1 W at 2.14 Å
O ×1 at 0.4000 0.0022 0.2480; neighbours 1 W at 1.77 Å, 1 Cr at 2.04 Å
O ×1 at 0.5857 0.9731 0.7650; neighbours 1 Cr at 1.65 Å, 1 W at 2.16 Å
O ×1 at 0.9025 0.4694 0.7471; neighbours 1 W at 1.77 Å, 1 Cr at 2.03 Å
Volume 96.5 Å³ per formula unit, formation energy -1.738 eV/atom

Cr2W3O12
Space group Pbcn (No. 60), 68 atoms in the conventional cell
Cell: a = 12.744 Å, b = 9.236 Å, c = 9.307 Å
Cr ×8 at 0.6195 0.7498 0.5361; neighbours 6 O at 1.94–1.96 Å
W ×8 at 0.3548 0.8995 0.6214; neighbours 4 O at 1.77 Å
W ×4 at 0.0000 0.9766 0.7500; neighbours 4 O at 1.77 Å
O ×8 at 0.7587 0.6784 0.4919; neighbours 1 W at 1.77 Å, 1 Cr at 1.94 Å
O ×8 at 0.0219 0.3229 0.5787; neighbours 1 W at 1.77 Å, 1 Cr at 1.96 Å
O ×8 at 0.1408 0.5896 0.5963; neighbours 1 W at 1.77 Å, 1 Cr at 1.95 Å
O ×8 at 0.0618 0.8685 0.6183; neighbours 1 W at 1.77 Å, 1 Cr at 1.95 Å
O ×8 at 0.5967 0.5888 0.6703; neighbours 1 W at 1.77 Å, 1 Cr at 1.96 Å
O ×8 at 0.8257 0.3665 0.6950; neighbours 1 W at 1.77 Å, 1 Cr at 1.96 Å
Volume 273.9 Å³ per formula unit, formation energy -2.203 eV/atom

CrW3O12
Space group P1 (No. 1), 16 atoms in the conventional cell
Cell: a = 5.084 Å, b = 5.276 Å, c = 7.424 Å, α = 87.72 °, β = 89.78 °, γ = 89.84 °
Cr ×1 at 0.5019 0.4386 0.4619; neighbours 6 O at 1.62–2.12 Å
W ×1 at 0.9829 0.9977 0.0280; neighbours 6 O at 1.79–2.07 Å
W ×1 at 0.9836 0.9397 0.5209; neighbours 6 O at 1.74–2.19 Å
W ×1 at 0.4886 0.5091 0.9549; neighbours 6 O at 1.73–2.27 Å
O ×1 at 0.6940 0.7863 0.4580; neighbours 1 W at 1.76 Å, 1 Cr at 2.08 Å
O ×1 at 0.9187 0.0084 0.7526; neighbours 2 W at 1.80–2.07 Å
O ×1 at 0.7131 0.2176 0.0467; neighbours 2 W at 1.80–2.01 Å
O ×1 at 0.7904 0.2990 0.4416; neighbours 1 Cr at 1.65 Å, 1 W at 2.19 Å
O ×1 at 0.2150 0.2948 0.9548; neighbours 2 W at 1.79–2.02 Å
O ×1 at 0.5971 0.4970 0.7345; neighbours 1 W at 1.73 Å, 1 Cr at 2.12 Å
O ×1 at 0.4062 0.4949 0.2557; neighbours 1 Cr at 1.62 Å, 1 W at 2.27 Å
O ×1 at 0.7961 0.7069 0.0440; neighbours 2 W at 1.81–2.01 Å
O ×1 at 0.2063 0.6896 0.5453; neighbours 1 W at 1.74 Å, 1 Cr at 2.11 Å
O ×1 at 0.3006 0.8021 0.9531; neighbours 2 W at 1.81–2.00 Å
O ×1 at 0.0940 0.0021 0.2565; neighbours 2 W at 1.79–2.05 Å
O ×1 at 0.3113 0.2067 0.5366; neighbours 1 Cr at 1.64 Å, 1 W at 2.19 Å
Volume 199.0 Å³ per formula unit, formation energy -1.981 eV/atom

YCrW2O8
Space group P1 (No. 1), 12 atoms in the conventional cell
Cell: a = 4.999 Å, b = 5.543 Å, c = 6.174 Å, α = 116.58 °, β = 106.65 °, γ = 94.75 °
Y ×1 at 0.4795 0.3872 0.1050; neighbours 8 O at 2.21–2.62 Å
Cr ×1 at 0.9653 0.8816 0.0976; neighbours 4 O at 2.04–2.10 Å
W ×1 at 0.6967 0.1716 0.5824; neighbours 6 O at 1.80–2.15 Å
W ×1 at 0.2377 0.5749 0.6218; neighbours 6 O at 1.79–2.19 Å
O ×1 at 0.7016 0.1077 0.8453; neighbours 1 W at 1.80 Å, 1 Y at 2.30 Å
O ×1 at 0.7386 0.8496 0.3147; neighbours 1 W at 1.89 Å, 1 Cr at 2.04 Å, 1 Y at 2.33 Å
O ×1 at 0.6152 0.5644 0.8122; neighbours 2 W at 1.94–2.15 Å, 1 Cr at 2.05 Å, 1 Y at 2.62 Å
O ×1 at 0.8457 0.3831 0.4127; neighbours 2 W at 1.90–2.10 Å, 1 Y at 2.24 Å
O ×1 at 0.2017 0.8901 0.8679; neighbours 1 W at 1.80 Å, 1 Cr at 2.10 Å, 1 Y at 2.50 Å
O ×1 at 0.2774 0.6633 0.3851; neighbours 1 W at 1.79 Å, 1 Y at 2.29 Å
O ×1 at 0.3266 0.1865 0.3689; neighbours 2 W at 1.97–2.19 Å, 1 Cr at 2.04 Å, 1 Y at 2.58 Å
O ×1 at 0.1141 0.3576 0.7825; neighbours 2 W at 1.99–2.03 Å, 1 Y at 2.21 Å
Volume 142.1 Å³ per formula unit, formation energy -2.499 eV/atom

Zn2CrWO6
Space group P2_1/c (No. 14), 20 atoms in the conventional cell
Cell: a = 5.133 Å, b = 5.190 Å, c = 9.068 Å, β = 123.91 °
Zn ×4 at 0.2582 0.5321 0.2490; neighbours 4 O at 2.00–2.08 Å
Cr ×2 at 0.5000 0.5000 0.0000; neighbours 6 O at 1.98–2.01 Å
W ×2 at 0.0000 0.0000 0.0000; neighbours 6 O at 1.93–2.02 Å
O ×4 at 0.1074 0.8226 0.4339; neighbours 1 W at 1.96 Å, 1 Cr at 1.98 Å, 1 Zn at 2.00 Å
O ×4 at 0.7388 0.6738 0.5597; neighbours 1 W at 1.93 Å, 1 Cr at 1.98 Å, 1 Zn at 2.03 Å
O ×4 at 0.3641 0.9183 0.2498; neighbours 1 Cr at 2.01 Å, 1 W at 2.02 Å, 2 Zn at 2.02–2.08 Å
Volume 100.2 Å³ per formula unit, formation energy -1.984 eV/atom

Y2Cr2O7
Space group P1 (No. 1), 22 atoms in the conventional cell
Cell: a = 6.902 Å, b = 7.020 Å, c = 7.072 Å, α = 93.57 °, β = 117.47 °, γ = 117.81 °
Y ×1 at 0.9899 0.4811 0.5069; neighbours 8 O at 2.26–2.78 Å
Y ×1 at 0.4719 0.0229 0.5144; neighbours 7 O at 2.15–3.15 Å
Y ×1 at 0.5152 0.4948 0.9900; neighbours 8 O at 2.15–2.58 Å
Y ×1 at 0.0314 0.4867 0.0286; neighbours 8 O at 2.19–3.11 Å
Cr ×1 at 0.9650 0.9964 0.4626; neighbours 6 O at 1.87–2.24 Å
Cr ×1 at 0.4923 0.4990 0.4765; neighbours 6 O at 1.80–2.02 Å
Cr ×1 at 0.5172 0.9795 0.0632; neighbours 6 O at 1.92–2.12 Å
Cr ×1 at 0.9754 0.9752 0.9715; neighbours 6 O at 1.74–2.11 Å
O ×1 at 0.3025 0.6520 0.4166; neighbours 1 Cr at 1.98 Å, 3 Y at 2.19–2.34 Å
O ×1 at 0.7083 0.3949 0.6175; neighbours 1 Cr at 1.87 Å, 3 Y at 2.17–2.51 Å
O ×1 at 0.2802 0.3219 0.1788; neighbours 2 Cr at 1.80–2.11 Å, 2 Y at 2.40–2.50 Å
O ×1 at 0.8328 0.1248 0.8247; neighbours 1 Cr at 1.82 Å, 2 Y at 2.15–2.21 Å
O ×1 at 0.8184 0.9282 0.1401; neighbours 3 Cr at 1.90–2.10 Å, 1 Y at 2.52 Å
O ×1 at 0.2676 0.9526 0.7285; neighbours 1 O at 1.49 Å, 2 Cr at 2.12–2.24 Å, 2 Y at 2.44–2.78 Å
O ×1 at 0.2544 0.3151 0.5678; neighbours 2 Cr at 1.95–1.97 Å, 3 Y at 2.49–3.15 Å
O ×1 at 0.7295 0.3239 0.1174; neighbours 1 Cr at 2.05 Å, 3 Y at 2.24–2.29 Å
O ×1 at 0.2313 0.9115 0.1303; neighbours 2 Cr at 1.88–2.09 Å, 2 Y at 2.26–2.51 Å
O ×1 at 0.7466 0.6682 0.3867; neighbours 2 Cr at 1.93–2.02 Å, 2 Y at 2.35–2.48 Å
O ×1 at 0.7281 0.0819 0.3899; neighbours 2 Cr at 1.87–1.92 Å, 2 Y at 2.21–2.33 Å
O ×1 at 0.7085 0.6926 0.7993; neighbours 2 Cr at 1.74–1.97 Å, 2 Y at 2.39–3.11 Å
O ×1 at 0.2815 0.6371 0.8998; neighbours 1 Cr at 2.01 Å, 3 Y at 2.15–2.32 Å
O ×1 at 0.1519 0.0598 0.7890; neighbours 1 O at 1.49 Å, 2 Cr at 1.94–2.09 Å, 1 Y at 2.58 Å
Volume 125.8 Å³ per formula unit, formation energy -2.771 eV/atom

YCr3O6
Space group P-3m1 (No. 164), 40 atoms in the conventional cell
Cell: a = 6.107 Å, c = 14.637 Å
Y ×2 at 0.0000 0.0000 0.6293; neighbours 4 O at 2.09–2.12 Å
Y ×2 at 0.3333 0.6667 0.9364; neighbours 4 O at 2.07–2.22 Å
Cr ×6 at 0.3408 0.1704 0.8337; neighbours 6 O at 1.94–2.07 Å
Cr ×3 at 0.0000 0.5000 0.5000; neighbours 6 O at 1.99–2.03 Å
Cr ×2 at 0.6667 0.3333 0.6727; neighbours 6 O at 2.00–2.05 Å
Cr ×1 at 0.0000 0.0000 0.0000; neighbours 6 O at 1.95 Å
O ×2 at 0.0000 0.0000 0.7719; neighbours 3 Cr at 2.02 Å, 1 Y at 2.09 Å
O ×2 at 0.6667 0.3333 0.4369; neighbours 3 Cr at 1.99 Å
O ×2 at 0.3333 0.6667 0.0878; neighbours 3 Cr at 2.07 Å, 1 Y at 2.22 Å
O ×6 at 0.5238 0.0477 0.7621; neighbours 3 Cr at 1.94–2.00 Å
O ×6 at 0.1887 0.3774 0.4205; neighbours 3 Cr at 2.03–2.05 Å, 1 Y at 2.12 Å
O ×6 at 0.8598 0.7197 0.0866; neighbours 3 Cr at 1.95–2.03 Å, 1 Y at 2.07 Å
Volume 118.2 Å³ per formula unit, formation energy -2.622 eV/atom

YCrO5
Space group P2_1/c (No. 14), 56 atoms in the conventional cell
Cell: a = 7.967 Å, b = 11.568 Å, c = 11.436 Å, β = 132.51 °
Y ×4 at 0.4853 0.0829 0.6571; neighbours 7 O at 2.22–2.32 Å
Y ×4 at 0.1171 0.9128 0.9331; neighbours 8 O at 2.25–2.48 Å
Cr ×4 at 0.8523 0.3433 0.8713; neighbours 4 O at 1.62–1.69 Å
Cr ×4 at 0.3139 0.1864 0.8733; neighbours 4 O at 1.63–1.70 Å
O ×4 at 0.7873 0.9956 0.7230; neighbours 1 O at 1.53 Å, 2 Y at 2.22–2.25 Å
O ×4 at 0.2389 0.0981 0.9418; neighbours 1 Cr at 1.63 Å, 1 Y at 2.33 Å
O ×4 at 0.7756 0.9651 0.8474; neighbours 1 O at 1.53 Å, 3 Y at 2.26–2.48 Å
O ×4 at 0.4711 0.1112 0.8487; neighbours 1 Cr at 1.70 Å, 2 Y at 2.29–2.45 Å
O ×4 at 0.7723 0.2050 0.8569; neighbours 1 Cr at 1.69 Å, 2 Y at 2.32–2.35 Å
O ×4 at 0.7675 0.3875 0.7034; neighbours 1 Cr at 1.63 Å, 1 Y at 2.30 Å
O ×4 at 0.4731 0.2914 0.0000; neighbours 1 Cr at 1.64 Å, 1 Y at 2.26 Å
O ×4 at 0.1283 0.3458 0.0039; neighbours 1 Cr at 1.62 Å, 1 Y at 2.26 Å
O ×4 at 0.7435 0.4254 0.9228; neighbours 1 Cr at 1.64 Å, 1 Y at 2.29 Å
O ×4 at 0.0853 0.2433 0.7076; neighbours 1 Cr at 1.64 Å, 1 Y at 2.35 Å
Volume 97.1 Å³ per formula unit, formation energy -2.355 eV/atom